## Relaxed crystal structures (computed, from a machine-learned potential, ±3 kJ/mol per atom)

Ho2TeO6
Space group P321 (No. 150), 27 atoms in the conventional cell
Cell: a = 9.004 Å, c = 5.172 Å
Ho ×3 at 0.0000 0.6164 0.0000
Ho ×3 at 0.0000 0.2794 0.5000
Te ×2 at 0.3333 0.6667 0.4961
Te ×1 at 0.0000 0.0000 0.0000
O ×6 at 0.0748 0.8760 0.7886
O ×6 at 0.2264 0.7614 0.2825
O ×6 at 0.1337 0.5427 0.7084
Volume 121.0 Å³ per formula unit, formation energy -2473 kJ/mol

---

Ho2TeO2
Space group I4/mmm (No. 139), 10 atoms in the conventional cell
Cell: a = 3.881 Å, c = 12.255 Å
Ho ×4 at 0.5000 0.5000 0.8390
Te ×2 at 0.0000 0.0000 0.0000
O ×4 at 0.5000 0.0000 0.7500
Volume 92.3 Å³ per formula unit, formation energy -1580 kJ/mol

---

Ho2Te4O11
Space group C2/c (No. 15), 68 atoms in the conventional cell
Cell: a = 12.333 Å, b = 5.089 Å, c = 15.932 Å, β = 106.21 °
Ho ×8 at 0.6191 0.2468 0.0370
Te ×8 at 0.1278 0.7211 0.3731
Te ×8 at 0.6215 0.7771 0.2002
O ×8 at 0.7515 0.4392 0.3716
O ×8 at 0.2078 0.4570 0.4464
O ×8 at 0.0694 0.8912 0.4544
O ×8 at 0.9755 0.4164 0.4040
O ×8 at 0.8509 0.9419 0.3310
O ×4 at 0.0000 0.1445 0.2500
Volume 240.0 Å³ per formula unit, formation energy -3398 kJ/mol

---

Ho2TeO6
Space group P2_12_12_1 (No. 19), 36 atoms in the conventional cell
Cell: a = 5.232 Å, b = 9.027 Å, c = 9.889 Å
Ho ×4 at 0.0206 0.8961 0.5388
Ho ×4 at 0.0371 0.7825 0.1358
Te ×4 at 0.0390 0.5049 0.6473
O ×4 at 0.0844 0.1546 0.9719
O ×4 at 0.1675 0.0518 0.7023
O ×4 at 0.1876 0.3596 0.7612
O ×4 at 0.1822 0.3597 0.1778
O ×4 at 0.2321 0.8863 0.9308
O ×4 at 0.2564 0.5856 0.0052
Volume 116.8 Å³ per formula unit, formation energy -2485 kJ/mol

---

Ho2TiO5
Space group Cm (No. 8), 128 atoms in the conventional cell
Cell: a = 12.668 Å, b = 7.221 Å, c = 17.622 Å, β = 91.31 °
Ho ×2 at 0.1578 0.5000 0.1792
Ho ×2 at 0.4883 0.0000 0.9956
Ho ×4 at 0.4153 0.2446 0.1667
Ho ×2 at 0.0238 0.0000 0.9919
Ho ×2 at 0.3207 0.5000 0.3404
Ho ×4 at 0.2360 0.7425 0.5055
Ho ×2 at 0.3152 0.0000 0.3273
Ho ×2 at 0.1727 0.0000 0.1517
Ho ×4 at 0.0701 0.2515 0.8237
Ho ×2 at 0.4818 0.5000 0.5158
Ho ×2 at 0.1534 0.5000 0.6720
Ho ×2 at 0.4984 0.0000 0.5067
Ho ×2 at 0.3294 0.5000 0.8461
Ti ×4 at 0.2491 0.2610 0.0024
Ti ×2 at 0.1640 0.0000 0.6725
Ti ×4 at 0.0813 0.7529 0.3349
Ti ×4 at 0.4076 0.7540 0.6647
Ti ×2 at 0.3353 0.0000 0.8364
O ×2 at 0.2059 0.0000 0.0240
O ×4 at 0.0835 0.7807 0.2098
O ×4 at 0.4173 0.2747 0.0375
O ×2 at 0.1350 0.5000 0.3100
O ×4 at 0.4036 0.7775 0.5477
O ×4 at 0.4378 0.7701 0.3155
O ×2 at 0.0036 0.5000 0.1208
O ×2 at 0.3386 0.5000 0.2149
O ×4 at 0.2348 0.7151 0.1058
O ×4 at 0.2443 0.7650 0.3796
O ×2 at 0.3219 0.0000 0.2061
O ×2 at 0.4087 0.5000 0.6398
O ×4 at 0.2606 0.2221 0.6527
O ×4 at 0.3052 0.1869 0.9024
O ×2 at 0.3282 0.5000 0.4637
O ×2 at 0.1138 0.0000 0.3245
O ×2 at 0.1532 0.0000 0.5584
O ×4 at 0.0697 0.2025 0.6923
O ×2 at 0.1724 0.5000 0.7944
O ×4 at 0.0599 0.2502 0.4428
O ×2 at 0.1555 0.5000 0.5506
O ×4 at 0.1073 0.7220 0.9605
O ×2 at 0.1984 0.0000 0.7819
O ×2 at 0.4723 0.0000 0.6556
O ×2 at 0.4837 0.0000 0.8646
O ×4 at 0.3952 0.2462 0.7722
O ×2 at 0.4998 0.5000 0.8730
O ×2 at 0.2771 0.5000 0.9653
Volume 100.7 Å³ per formula unit, formation energy -2805 kJ/mol

---

Ho10Ti6O27
Space group P1 (No. 1), 86 atoms in the conventional cell
Cell: a = 7.126 Å, b = 7.135 Å, c = 24.452 Å, α = 82.90 °, β = 82.76 °, γ = 61.62 °
Ho: neighbours 5 to 8 O at 2.08–3.17 Å
Ti: neighbours 5 to 7 O at 1.76–2.72 Å
O: neighbours 0 to 3 Ti at 1.76–2.72 Å, 1 to 4 Ho at 2.08–3.17 Å
Volume 541.1 Å³ per formula unit, formation energy -15089 kJ/mol

---

Ho5Ti5O17
Space group Pmn2_1 (No. 31), 54 atoms in the conventional cell
Cell: a = 3.793 Å, b = 5.398 Å, c = 30.984 Å
Ho ×2 at 0.0000 0.1570 0.0153
Ho ×2 at 0.0000 0.6793 0.6993
Ho ×2 at 0.0000 0.2829 0.7929
Ho ×2 at 0.0000 0.3409 0.5761
Ho ×2 at 0.0000 0.8212 0.8926
Ti ×2 at 0.0000 0.7689 0.2049
Ti ×2 at 0.0000 0.2396 0.2950
Ti ×2 at 0.0000 0.7317 0.3834
Ti ×2 at 0.0000 0.2863 0.4720
Ti ×2 at 0.5000 0.7818 0.6188
O ×2 at 0.0000 0.2507 0.7160
O ×2 at 0.0000 0.7262 0.7915
O ×2 at 0.0000 0.2370 0.8719
O ×2 at 0.0000 0.4372 0.0688
O ×2 at 0.0000 0.9388 0.0853
O ×2 at 0.0000 0.7820 0.9662
O ×2 at 0.0000 0.5558 0.1595
O ×2 at 0.0000 0.0810 0.1784
O ×2 at 0.0000 0.9328 0.2657
O ×2 at 0.0000 0.4422 0.2408
O ×2 at 0.5000 0.9208 0.8489
O ×2 at 0.5000 0.4317 0.8249
O ×2 at 0.5000 0.4344 0.0053
O ×2 at 0.5000 0.9343 0.0218
O ×2 at 0.5000 0.0454 0.9286
O ×2 at 0.5000 0.5692 0.9124
O ×2 at 0.5000 0.2836 0.1248
Volume 317.2 Å³ per formula unit, formation energy -9299 kJ/mol

---

TlHoW2O8
Space group C2/c (No. 15), 48 atoms in the conventional cell
Cell: a = 10.622 Å, b = 10.402 Å, c = 7.480 Å, β = 130.49 °
Ho ×4 at 0.0000 0.7718 0.7500
Tl ×4 at 0.0000 0.2062 0.7500
W ×8 at 0.8037 0.5018 0.7670
O ×8 at 0.8108 0.4267 0.5580
O ×8 at 0.2731 0.6588 0.8737
O ×8 at 0.0241 0.6082 0.9706
O ×8 at 0.6270 0.4198 0.6898
Volume 157.2 Å³ per formula unit, formation energy -2927 kJ/mol

## Relaxed crystal structure

HoTmO3
Space group Pnma (No. 62), 20 atoms in the conventional cell
Cell: a = 5.852 Å, b = 8.309 Å, c = 5.575 Å
Ho ×4 at 0.9439 0.2500 0.5215; neighbours 8 O at 2.21–3.08 Å
Tm ×4 at 0.5000 0.5000 0.5000; neighbours 6 O at 2.18–2.29 Å
O ×4 at 0.4192 0.7500 0.6501; neighbours 2 Ho at 2.22–2.33 Å, 2 Tm at 2.29 Å
O ×8 at 0.1902 0.0808 0.6864; neighbours 2 Tm at 2.18–2.19 Å, 3 Ho at 2.21–3.08 Å
Volume 67.8 Å³ per formula unit, formation energy -1853 kJ/mol